# Crystal structures (computed, from a machine-learned potential, ±0.03 eV/atom)

BaPrInWO6
Space group F-43m (No. 216), 40 atoms in the conventional cell
Cell: a = 8.499 Å
Ba ×4 at 0.0000 0.0000 0.0000
Pr ×4 at 0.2500 0.2500 0.2500
In ×4 at 0.5000 0.5000 0.5000
W ×4 at 0.7500 0.2500 0.2500
O ×24 at 0.7500 0.2500 0.0239
Volume 153.5 Å³ per formula unit, formation energy -2.650 eV/atom

---

Ba2InReO6
Space group I4/mmm (No. 139), 20 atoms in the conventional cell
Cell: a = 5.778 Å, c = 8.263 Å
Ba ×4 at 0.5000 0.0000 0.2500
In ×2 at 0.0000 0.0000 0.0000
Re ×2 at 0.0000 0.0000 0.5000
O ×8 at 0.7615 0.2385 0.5000
O ×4 at 0.0000 0.0000 0.2575
Volume 138.0 Å³ per formula unit, formation energy -2.416 eV/atom
Same arrangement of atoms: Rb2HgAuBr6, Sr2CoSbO6, Sr2MnTaO6, Sr2CuWO6

---

Ba2InRuO6
Space group P-3m1 (No. 164), 30 atoms in the conventional cell
Cell: a = 5.822 Å, c = 14.412 Å
Ba ×2 at 0.6667 0.3333 0.9055
Ba ×2 at 0.0000 0.0000 0.2476
Ba ×2 at 0.6667 0.3333 0.5975
In ×2 at 0.6667 0.3333 0.3484
In ×1 at 0.0000 0.0000 0.0000
Ru ×2 at 0.3333 0.6667 0.8431
Ru ×1 at 0.0000 0.0000 0.5000
O ×6 at 0.8436 0.1564 0.4222
O ×6 at 0.1727 0.3454 0.9156
O ×6 at 0.5122 0.0244 0.2428
Volume 141.0 Å³ per formula unit, formation energy -2.171 eV/atom
Same arrangement of atoms: K2LiAlF6, Ba2NiOsO6

---

Ba3InRu2O9
Space group P6_3/mmc (No. 194), 30 atoms in the conventional cell
Cell: a = 5.806 Å, c = 14.230 Å
Ba ×4 at 0.6667 0.3333 0.0906
Ba ×2 at 0.0000 0.0000 0.2500
In ×2 at 0.0000 0.0000 0.0000
Ru ×4 at 0.6667 0.3333 0.8396
O ×12 at 0.8277 0.6554 0.5857
O ×6 at 0.9754 0.4877 0.7500
Volume 207.7 Å³ per formula unit, formation energy -2.133 eV/atom
Same arrangement of atoms: Ba3LuIr2O9, Ba3YIr2O9, Ba3NiRu2O9, Ba3HoRu2O9

---

Ba4InSbO8
Space group Cmmm (No. 65), 28 atoms in the conventional cell
Cell: a = 5.855 Å, b = 13.229 Å, c = 5.868 Å
Ba ×4 at 0.5000 0.6459 0.0000
Ba ×4 at 0.0000 0.6456 0.5000
In ×2 at 0.0000 0.5000 0.0000
Sb ×2 at 0.0000 0.0000 0.5000
O ×8 at 0.7606 0.0000 0.7363
O ×4 at 0.5000 0.8400 0.0000
O ×4 at 0.0000 0.8479 0.5000
Volume 227.3 Å³ per formula unit, formation energy -2.671 eV/atom

---

BaInZrSbO6
Space group F-43m (No. 216), 40 atoms in the conventional cell
Cell: a = 8.180 Å
Ba ×4 at 0.0000 0.0000 0.0000
Zr ×4 at 0.7500 0.7500 0.2500
In ×4 at 0.0000 0.0000 0.5000
Sb ×4 at 0.7500 0.7500 0.7500
O ×24 at 0.4935 0.7500 0.2500
Volume 136.8 Å³ per formula unit, formation energy -2.503 eV/atom
Same arrangement of atoms: KPrMnWO6, NaEuYSbO6, MgEuSnWO6, NaCaYFeO6

---

BaSr2ScInO6
Space group I4mm (No. 107), 22 atoms in the conventional cell
Cell: a = 4.092 Å, c = 20.513 Å
Ba ×2 at 0.0000 0.0000 0.3188
Sr ×2 at 0.0000 0.0000 0.4989
Sr ×2 at 0.5000 0.5000 0.1816
Sc ×2 at 0.5000 0.5000 0.4010
In ×2 at 0.0000 0.0000 0.0979
O ×4 at 0.0000 0.5000 0.4203
O ×4 at 0.5000 0.0000 0.0795
O ×2 at 0.5000 0.5000 0.3041
O ×2 at 0.0000 0.0000 0.1979
Volume 171.7 Å³ per formula unit, formation energy -2.984 eV/atom

---

BaSr2In2O6
Space group I4mm (No. 107), 22 atoms in the conventional cell
Cell: a = 4.113 Å, c = 20.619 Å
Ba ×2 at 0.0000 0.0000 0.3173
Sr ×2 at 0.5000 0.5000 0.0005
Sr ×2 at 0.5000 0.5000 0.1808
In ×2 at 0.5000 0.5000 0.4010
In ×2 at 0.0000 0.0000 0.0981
O ×4 at 0.0000 0.5000 0.4225
O ×4 at 0.5000 0.0000 0.0800
O ×2 at 0.5000 0.5000 0.2996
O ×2 at 0.0000 0.0000 0.1975
Volume 174.4 Å³ per formula unit, formation energy -2.524 eV/atom